## Relaxed crystal structures (computed, ±3 kJ/mol per atom)

Cu2HoO4
Space group C2/c (No. 15), 28 atoms in the conventional cell
Cell: a = 7.757 Å, b = 9.534 Å, c = 5.572 Å, β = 133.29 °
Ho ×4 at 0.0000 0.3755 0.7500
Cu ×4 at 0.7500 0.7500 0.5000
Cu ×4 at 0.5000 0.5000 0.5000
O ×8 at 0.1550 0.8199 0.1999
O ×8 at 0.7915 0.5743 0.4062
Volume 75.0 Å³ per formula unit, formation energy −1310 kJ/mol

CuHo2O4
Space group I4/mmm (No. 139), 14 atoms in the conventional cell
Cell: a = 3.835 Å, c = 11.454 Å
Ho ×4 at 0.0000 0.0000 0.3505
Cu ×2 at 0.0000 0.0000 0.0000
O ×4 at 0.0000 0.5000 0.0000
O ×4 at 0.0000 0.5000 0.2500
Volume 84.2 Å³ per formula unit, formation energy −2037 kJ/mol
Same arrangement of atoms: CuDy2O4, CuY2O4, NiNd2O4, CuTm2O4

### CuHoO2
Space group R-3m (No. 166), 12 atoms in the conventional cell
Cell: a = 3.510 Å, c = 17.052 Å
Ho ×3 at 0.6667 0.3333 0.8333; neighbours 6 O at 2.27 Å
Cu ×3 at 0.0000 0.0000 0.0000; neighbours 2 O at 1.82 Å
O ×6 at 0.3333 0.6667 0.7735; neighbours 1 Cu at 1.82 Å, 3 Ho at 2.27 Å
Volume 60.6 Å³ per formula unit, formation energy -1036 kJ/mol

---

### Sr2Cu3Pb2HoO8
Space group P2_1/c (No. 14), 32 atoms in the conventional cell
Cell: a = 15.616 Å, b = 5.409 Å, c = 5.366 Å, β = 90.35 °
Sr ×4 at 0.2199 0.9988 0.5050; neighbours 9 O at 2.62–2.79 Å
Ho ×2 at 0.0000 0.0000 0.5000; neighbours 8 O at 2.37–2.39 Å
Cu ×2 at 0.5000 0.5000 0.0000; neighbours 2 O at 1.87 Å
Cu ×4 at 0.1040 0.4995 0.5019; neighbours 5 O at 1.91–2.29 Å
Pb ×4 at 0.3873 0.5066 0.4918; neighbours 4 O at 2.14–3.05 Å
O ×4 at 0.9075 0.2500 0.7484; neighbours 2 Cu at 1.92 Å, 2 Ho at 2.39 Å, 2 Sr at 2.75 Å
O ×4 at 0.9095 0.7501 0.2485; neighbours 2 Cu at 1.91 Å, 2 Ho at 2.37 Å, 2 Sr at 2.78 Å
O ×4 at 0.6154 0.4246 0.9440; neighbours 1 Cu at 1.87 Å, 3 Pb at 2.29–3.05 Å, 1 Sr at 2.62 Å
O ×4 at 0.2504 0.0097 0.0046; neighbours 1 Pb at 2.14 Å, 1 Cu at 2.29 Å, 4 Sr at 2.70–2.79 Å
Volume 226.6 Å³ per formula unit, formation energy -3032 kJ/mol

---

### Sr2Cu2HoRuO8
Space group P4/mmm (No. 123), 14 atoms in the conventional cell
Cell: a = 3.836 Å, c = 11.353 Å
Sr ×2 at 0.0000 0.0000 0.6874; neighbours 12 O at 2.72–2.87 Å
Ho ×1 at 0.0000 0.0000 0.0000; neighbours 8 O at 2.38 Å
Cu ×2 at 0.5000 0.5000 0.8594; neighbours 5 O at 1.93–2.16 Å
Ru ×1 at 0.5000 0.5000 0.5000; neighbours 6 O at 1.92 Å
O ×4 at 0.5000 0.0000 0.8754; neighbours 2 Cu at 1.93 Å, 2 Ho at 2.38 Å, 2 Sr at 2.87 Å
O ×2 at 0.5000 0.5000 0.6690; neighbours 1 Ru at 1.92 Å, 1 Cu at 2.16 Å, 4 Sr at 2.72 Å
O ×2 at 0.5000 0.0000 0.5000; neighbours 2 Ru at 1.92 Å, 4 Sr at 2.86 Å
Volume 167.0 Å³ per formula unit, formation energy -2876 kJ/mol

---

### CuHo2Si4O12
Space group P-1 (No. 2), 19 atoms in the conventional cell
Cell: a = 4.725 Å, b = 7.043 Å, c = 7.813 Å, α = 65.07 °, β = 85.96 °, γ = 76.78 °
Ho ×2 at 0.0327 0.7735 0.4485; neighbours 7 O at 2.22–2.78 Å
Cu ×1 at 0.0000 0.0000 0.0000; neighbours 4 O at 1.95 Å
Si ×2 at 0.5742 0.6090 0.2035; neighbours 4 O at 1.60–1.65 Å
Si ×2 at 0.4500 0.1816 0.2133; neighbours 4 O at 1.61–1.65 Å
O ×2 at 0.2678 0.7689 0.1941; neighbours 1 Si at 1.60 Å, 1 Cu at 1.95 Å, 1 Ho at 2.22 Å
O ×2 at 0.2854 0.3083 0.0051; neighbours 2 Si at 1.63 Å
O ×2 at 0.2136 0.4245 0.6292; neighbours 1 Si at 1.61 Å, 2 Ho at 2.25–2.29 Å
O ×2 at 0.2596 0.9837 0.7972; neighbours 1 Si at 1.61 Å, 1 Cu at 1.96 Å, 1 Ho at 2.25 Å
O ×2 at 0.5428 0.3587 0.2720; neighbours 2 Si at 1.65 Å, 1 Ho at 2.78 Å
O ×2 at 0.2281 0.0729 0.3716; neighbours 1 Si at 1.61 Å, 2 Ho at 2.26–2.32 Å
Volume 229.4 Å³ per formula unit, formation energy -5854 kJ/mol

---

### SrCuHo2O5
Space group Pnma (No. 62), 36 atoms in the conventional cell
Cell: a = 11.969 Å, b = 5.580 Å, c = 7.034 Å
Sr ×4 at 0.0878 0.2500 0.0832; neighbours 11 O at 2.46–3.27 Å
Ho ×4 at 0.0732 0.7500 0.3955; neighbours 7 O at 2.24–2.35 Å
Ho ×4 at 0.2122 0.2500 0.6172; neighbours 7 O at 2.29–2.32 Å
Cu ×4 at 0.1618 0.7500 0.7844; neighbours 5 O at 1.95–2.19 Å
O ×4 at 0.5959 0.7500 0.4255; neighbours 1 Cu at 2.19 Å, 2 Ho at 2.27–2.32 Å, 3 Sr at 2.46–2.79 Å
O ×8 at 0.2763 0.5058 0.8520; neighbours 1 Cu at 1.99 Å, 3 Ho at 2.31 Å, 2 Sr at 2.84–3.13 Å
O ×8 at 0.0659 0.9924 0.6678; neighbours 1 Cu at 1.95 Å, 3 Ho at 2.24–2.35 Å, 2 Sr at 2.88–3.27 Å
Volume 117.4 Å³ per formula unit, formation energy -2652 kJ/mol

---

### CuHo2W4O16
Space group C2/c (No. 15), 92 atoms in the conventional cell
Cell: a = 19.317 Å, b = 5.606 Å, c = 10.956 Å, β = 111.55 °
Ho ×8 at 0.1507 0.3233 0.9592; neighbours 8 O at 2.20–3.17 Å
Cu ×4 at 0.0000 0.6589 0.7500; neighbours 6 O at 2.05–2.34 Å
W ×8 at 0.3136 0.3690 0.7128; neighbours 6 O at 1.77–2.27 Å
W ×8 at 0.4451 0.3040 0.4092; neighbours 6 O at 1.74–2.17 Å
O ×8 at 0.3697 0.4166 0.8975; neighbours 2 W at 1.93–2.11 Å, 1 Ho at 2.21 Å
O ×8 at 0.2328 0.0184 0.9485; neighbours 1 W at 1.86 Å, 2 Ho at 2.28–2.36 Å
O ×8 at 0.3696 0.1508 0.6748; neighbours 1 W at 1.78 Å, 1 Ho at 2.29 Å, 1 Cu at 2.34 Å
O ×8 at 0.4895 0.3814 0.5908; neighbours 2 W at 1.91–2.17 Å, 1 Cu at 2.09 Å
O ×8 at 0.1186 0.4053 0.5793; neighbours 1 W at 1.74 Å, 1 Ho at 2.24 Å
O ×8 at 0.0138 0.3834 0.8794; neighbours 1 W at 1.81 Å, 1 Cu at 2.05 Å, 1 Ho at 2.48 Å
O ×8 at 0.2467 0.1823 0.7390; neighbours 2 W at 1.77–2.27 Å, 1 Ho at 3.17 Å
O ×8 at 0.1057 0.1252 0.7734; neighbours 2 W at 1.92–2.08 Å, 1 Ho at 2.20 Å
Volume 275.9 Å³ per formula unit, formation energy -5639 kJ/mol